## TNiGa4, T = Ho, Er, Yb and Lu, space group Cmcm (No. 63) (computed, ±0.05 eV per atom)

HoNiGa4: a 4.049 Å; b 15.166 Å; c 6.469 Å; volume per formula unit 99.3 Å³; T–Ga distance 2.87 Å; energy of formation -3.70 eV per formula unit. ErNiGa4: a 4.041 Å; b 15.116 Å; c 6.469 Å; volume per formula unit 98.8 Å³; T–Ga distance 2.86 Å; energy of formation -3.64 eV per formula unit. YbNiGa4: a 4.047 Å; b 15.221 Å; c 6.498 Å; volume per formula unit 100.1 Å³; T–Ga distance 2.91 Å; energy of formation -3.18 eV per formula unit. LuNiGa4: a 4.012 Å; b 14.971 Å; c 6.504 Å; volume per formula unit 97.7 Å³; T–Ga distance 2.85 Å; energy of formation -3.37 eV per formula unit.


## ENiPb, E = Sm, Gd, Ho, Er and Tm, space group Pnma (No. 62) (±1.2 kcal/mol per atom)

{"compound": "SmNiPb", "a (Å)": "7.288", "b (Å)": "4.570", "c (Å)": "7.694", "volume per formula unit (Å³)": "64.1", "energy of formation (kcal/mol)": "-42"}
{"compound": "GdNiPb", "a (Å)": "7.218", "b (Å)": "4.539", "c (Å)": "7.687", "volume per formula unit (Å³)": "63.0", "energy of formation (kcal/mol)": "-42"}
{"compound": "HoNiPb", "a (Å)": "7.075", "b (Å)": "4.507", "c (Å)": "7.655", "volume per formula unit (Å³)": "61.0", "energy of formation (kcal/mol)": "-42"}
{"compound": "ErNiPb", "a (Å)": "7.047", "b (Å)": "4.495", "c (Å)": "7.644", "volume per formula unit (Å³)": "60.5", "energy of formation (kcal/mol)": "-41"}
{"compound": "TmNiPb", "a (Å)": "7.016", "b (Å)": "4.486", "c (Å)": "7.643", "volume per formula unit (Å³)": "60.1", "energy of formation (kcal/mol)": "-40"}